Crystal structures of Mg14LaCo (computed, ±7 meV/atom)

A) Amm2, 366.3 Å³ per formula unit, relative energy 0 meV/atom; a = 10.288 Å, b = 6.116 Å, c = 11.642 Å
   La: 2 Co at 3.09 Å, 14 Mg at 3.22–3.98 Å
   Mg: 8 to 12 Mg at 2.90–3.51 Å, 0 to 1 Co at 2.80–3.11 Å, 0 to 2 La at 3.22–3.98 Å
   Co: 8 Mg at 2.80–3.11 Å, 2 La at 3.09 Å
B) P-6m2, 368.0 Å³ per formula unit, relative energy 23 meV/atom; a = 6.463 Å, c = 10.174 Å
   La: 12 Mg at 3.23–3.30 Å
   Mg: 10 to 12 Mg at 3.02–3.41 Å, 0 to 2 Co at 2.95–3.23 Å, 0 to 2 La at 3.23–3.30 Å
   Co: 12 Mg at 2.95–3.23 Å

Crystal structures of Mg14LaGa (±10 kJ/mol)

1) Amm2, 375.3 Å³ per formula unit, energy above the lowest 0.0 kJ/mol; a = 10.305 Å, b = 6.318 Å, c = 11.530 Å
   La: 2 Ga at 3.18 Å, 14 Mg at 3.22–4.26 Å
   Mg: 8 to 12 Mg at 3.07–3.38 Å, 0 to 1 Ga at 2.96–3.19 Å, 0 to 2 La at 3.22–4.26 Å
   Ga: 8 Mg at 2.96–3.19 Å, 2 La at 3.18 Å

2) P-6m2, 377.0 Å³ per formula unit, energy above the lowest 42.3 kJ/mol; a = 6.510 Å, c = 10.273 Å
   La: 12 Mg at 3.26–3.28 Å
   Mg: 10 to 12 Mg at 3.09–3.42 Å, 0 to 2 La at 3.26–3.28 Å, 0 to 2 Ga at 3.07–3.26 Å
   Ga: 12 Mg at 3.07–3.26 Å

Crystal structures of Mg14LaNi (±2 kcal/mol)

A) P-6m2, 365.6 Å³ per formula unit, relative energy 9.4 kcal/mol; a = 6.435 Å, c = 10.196 Å
   La: 12 Mg at 3.22–3.31 Å
   Mg: 10 to 12 Mg at 3.01–3.39 Å, 0 to 2 Ni at 2.93–3.22 Å, 0 to 2 La at 3.22–3.31 Å
   Ni: 12 Mg at 2.93–3.22 Å
B) Amm2, 368.2 Å³ per formula unit, relative energy 0.0 kcal/mol; a = 10.244 Å, b = 6.106 Å, c = 11.774 Å
   La: 2 Ni at 3.11 Å, 14 Mg at 3.20–3.91 Å
   Mg: 7 to 12 Mg at 2.90–3.42 Å, 0 to 1 Ni at 2.72–3.08 Å, 0 to 2 La at 3.20–3.91 Å
   Ni: 8 Mg at 2.72–3.08 Å, 2 La at 3.11 Å

Crystal structures of Mg14MnB

a) P1, 338.6 Å³ per formula unit, relative energy 0.0 kcal/mol
   Mg: 8 to 12 Mg at 2.88–3.52 Å, 0 to 1 B at 2.46–2.68 Å, 0 to 2 Mn at 2.76–3.28 Å
   Mn: 1 B at 2.11 Å, 10 Mg at 2.76–3.28 Å
   B: 1 Mn at 2.11 Å, 7 Mg at 2.46–2.68 Å

b) P-6m2, 330.3 Å³ per formula unit, relative energy 27.3 kcal/mol
   Mg: 10 to 12 Mg at 2.98–3.25 Å, 0 to 2 Mn at 3.09–3.11 Å
   Mn: 12 Mg at 3.09–3.11 Å

Crystal structures of Mg14MnBi (±10 kJ/mol)

1) Amm2, 360.9 Å³ per formula unit, energy above the lowest 8.7 kJ/mol; a = 10.348 Å, b = 6.351 Å, c = 10.983 Å
   Mg: 8 to 12 Mg at 3.10–3.25 Å, 0 to 2 Mn at 3.11–3.19 Å, 0 to 2 Bi at 3.15–3.22 Å
   Mn: 10 Mg at 3.11–3.19 Å, 2 Bi at 3.18 Å
   Bi: 10 Mg at 3.15–3.22 Å, 2 Mn at 3.18 Å

2) P-6m2, 359.3 Å³ per formula unit, energy above the lowest 0.0 kJ/mol; a = 6.348 Å, c = 10.295 Å
   Mg: 10 to 12 Mg at 3.09–3.24 Å, 0 to 2 Mn at 3.08–3.17 Å, 0 to 2 Bi at 3.17–3.23 Å
   Mn: 12 Mg at 3.08–3.17 Å
   Bi: 12 Mg at 3.17–3.23 Å

Crystal structures of Mg14MnCd

A) Amm2, 349.7 Å³ per formula unit, energy above the lowest 2.0 kJ/mol; a = 10.176 Å, b = 6.305 Å, c = 10.901 Å
   Mg: 8 to 12 Mg at 3.08–3.20 Å, 0 to 2 Mn at 3.05–3.19 Å, 0 to 2 Cd at 3.06–3.17 Å
   Mn: 10 Mg at 3.05–3.19 Å, 2 Cd at 3.15 Å
   Cd: 10 Mg at 3.06–3.17 Å, 2 Mn at 3.15 Å

B) P-6m2, 348.9 Å³ per formula unit, energy above the lowest 0.0 kJ/mol; a = 6.293 Å, c = 10.172 Å
   Mg: 10 to 12 Mg at 3.09–3.20 Å, 0 to 2 Mn at 3.09–3.15 Å, 0 to 2 Cd at 3.13–3.15 Å
   Mn: 12 Mg at 3.09–3.15 Å
   Cd: 12 Mg at 3.13–3.15 Å